## Average voltages against Na, lowest structures at 0 K (computed, machine-learned potential)

composition without Na: FeP3O9, FeSi2O6
step: FeP3O9 to NaFeP3O9, Na5Fe6Si12O36 to NaFeSi2O6
Na per unit of it: 0 to 1, 0.83 to 1
voltage against Na metal (V): 3.16, 5.57
± (V): 0.15, 0.4